## Crystal structures (calculated, machine-learned potential, ±5 kJ/mol per atom)

### Zr2Sn
Space group I4/mmm (No. 139), 6 atoms in the conventional cell
Cell: a = 3.704 Å, c = 9.601 Å
Zr ×4 at 0.5000 0.5000 0.1625; neighbours 5 Sn at 3.05–3.24 Å, 9 Zr at 3.11–3.70 Å
Sn ×2 at 0.0000 0.0000 0.0000; neighbours 10 Zr at 3.05–3.24 Å
Volume 65.9 Å³ per formula unit, formation energy -153 kJ/mol
Same arrangement of atoms: Fe2Si

### ZrSn
Space group Pbcm (No. 57), 24 atoms in the conventional cell
Cell: a = 6.756 Å, b = 15.317 Å, c = 5.212 Å
Zr ×4 at 0.8835 0.3455 0.2500; neighbours 7 Sn at 2.99–3.41 Å, 7 Zr at 3.17–3.92 Å
Zr ×4 at 0.3641 0.3392 0.2500; neighbours 7 Sn at 2.95–3.56 Å, 7 Zr at 3.12–3.78 Å
Zr ×4 at 0.6198 0.3303 0.7500; neighbours 6 Sn at 2.98–3.70 Å, 8 Zr at 3.12–3.58 Å
Sn ×4 at 0.8736 0.4895 0.7500; neighbours 5 Zr at 2.98–3.41 Å, 7 Sn at 3.08–3.42 Å
Sn ×4 at 0.3798 0.4977 0.7500; neighbours 7 Zr at 2.99–3.70 Å, 7 Sn at 3.07–3.42 Å
Sn ×4 at 0.1190 0.3204 0.7500; neighbours 8 Zr at 2.95–3.39 Å, 4 Sn at 3.08–3.38 Å
Volume 44.9 Å³ per formula unit, formation energy -61 kJ/mol